# Reactions of solids, 0 K (computed, from a machine-learned potential)

2 CsF + ZnI2 ⟶ 2 CsI + ZnF2   −34 ± 1.2 kcal/mol
2 Na3N + Lu2S3 ⟶ 3 Na2S + 2 LuN   −219 ± 10 kcal/mol


2 CsF + Ag2Te = Cs2Te + 2 AgF
Formation energies (kJ/mol): CsF -555.3; Ag2Te -32.9; Cs2Te -354.6; AgF -204.1.
ΔE = 1×(-354.6) + 2×(-204.1) − 2×(-555.3) − 1×(-32.9) ≈ 381 ± 20 kJ/mol

2 CsI + ZnF2 = 2 CsF + ZnI2
Formation energies (kJ/mol): CsI -348.2; ZnF2 -772.5; CsF -555.3; ZnI2 -217.1.
ΔE = 2×(-555.3) + 1×(-217.1) − 2×(-348.2) − 1×(-772.5) ≈ 141 ± 5 kJ/mol

3 LiI + AlBr3 = 3 LiBr + AlI3
Formation energies (kJ/mol): LiI -272.1; AlBr3 -497.3; LiBr -344.7; AlI3 -302.9.
ΔE = 3×(-344.7) + 1×(-302.9) − 3×(-272.1) − 1×(-497.3) ≈ -23 ± 7 kJ/mol

3 MgSe + 2 GaI3 = 3 MgI2 + Ga2Se3
Formation energies (kJ/mol): MgSe -293.7; GaI3 -224.8; MgI2 -367.5; Ga2Se3 -358.1.
ΔE = 3×(-367.5) + 1×(-358.1) − 3×(-293.7) − 2×(-224.8) ≈ -130 ± 40 kJ/mol